Relaxed crystal structures (calculated, ±4 kJ/mol per atom)

### Li11U4W8O40
Space group P1 (No. 1), 63 atoms in the conventional cell
Cell: a = 7.479 Å, b = 7.910 Å, c = 12.678 Å, α = 90.12 °, β = 90.31 °, γ = 90.13 °
Li: neighbours 4 to 5 O at 1.89–2.34 Å
U: neighbours 7 O at 1.86–2.51 Å
W: neighbours 6 O at 1.75–2.23 Å
O: neighbours 0 to 2 W at 1.75–2.23 Å, 0 to 2 U at 1.86–2.51 Å, 0 to 3 Li at 1.89–2.34 Å
Volume 750.0 Å³ per formula unit, formation energy -15704 kJ/mol

---

### Li2UW2O10
Space group Pc (No. 7), 60 atoms in the conventional cell
Cell: a = 7.862 Å, b = 12.761 Å, c = 7.433 Å, β = 90.22 °
Li ×2 at 0.3097 0.0186 0.9960; neighbours 4 O at 1.91–2.13 Å
Li ×2 at 0.4975 0.9804 0.2474; neighbours 4 O at 1.87–2.10 Å
Li ×2 at 0.6843 0.0133 0.4979; neighbours 4 O at 1.92–2.09 Å
Li ×2 at 0.8495 0.4947 0.9993; neighbours 4 O at 1.85–2.13 Å
U ×2 at 0.9998 0.0196 0.2483; neighbours 7 O at 1.90–2.38 Å
U ×2 at 0.4908 0.5234 0.2471; neighbours 7 O at 1.77–2.49 Å
W ×2 at 0.0384 0.2588 0.0005; neighbours 6 O at 1.72–2.19 Å
W ×2 at 0.4631 0.2433 0.5052; neighbours 6 O at 1.75–2.20 Å
W ×2 at 0.5382 0.2425 0.0083; neighbours 6 O at 1.75–2.18 Å
W ×2 at 0.9644 0.2585 0.4987; neighbours 6 O at 1.72–2.18 Å
O ×2 at 0.9946 0.2062 0.2491; neighbours 2 W at 1.99 Å, 1 U at 2.38 Å
O ×2 at 0.0108 0.2638 0.7485; neighbours 2 W at 1.89 Å
O ×2 at 0.0111 0.0954 0.9686; neighbours 1 W at 2.11 Å, 2 U at 2.20–2.29 Å
O ×2 at 0.0019 0.3882 0.0520; neighbours 1 W at 1.72 Å, 1 Li at 1.85 Å
O ×2 at 0.2419 0.0193 0.2489; neighbours 1 U at 1.90 Å, 3 Li at 1.96–2.07 Å
O ×2 at 0.2409 0.2452 0.4901; neighbours 2 W at 1.75–2.18 Å
O ×2 at 0.2615 0.2477 0.0105; neighbours 2 W at 1.76–2.18 Å
O ×2 at 0.2658 0.5261 0.2469; neighbours 1 U at 1.77 Å
O ×2 at 0.4914 0.1025 0.5376; neighbours 1 W at 1.83 Å, 3 Li at 1.89–2.13 Å
O ×2 at 0.4976 0.3933 0.4636; neighbours 1 W at 1.96 Å, 2 U at 2.31–2.36 Å
O ×2 at 0.5132 0.2268 0.2511; neighbours 2 W at 1.83–1.94 Å
O ×2 at 0.4912 0.7186 0.2494; neighbours 2 W at 1.89–2.02 Å, 1 U at 2.49 Å
O ×2 at 0.5084 0.3945 0.0290; neighbours 1 W at 1.96 Å, 2 U at 2.31–2.35 Å
O ×2 at 0.5041 0.1042 0.9531; neighbours 1 W at 1.83 Å, 3 Li at 1.87–2.09 Å
O ×2 at 0.7243 0.4758 0.7473; neighbours 1 U at 1.84 Å, 2 Li at 2.13 Å
O ×2 at 0.7422 0.2430 0.5110; neighbours 2 W at 1.76–2.20 Å
O ×2 at 0.7605 0.2440 0.9915; neighbours 2 W at 1.75–2.19 Å
O ×2 at 0.7576 0.0174 0.2468; neighbours 1 U at 1.90 Å, 3 Li at 1.96–2.10 Å
O ×2 at 0.9838 0.3888 0.4447; neighbours 1 W at 1.72 Å, 1 Li at 1.87 Å
O ×2 at 0.9938 0.0935 0.5279; neighbours 1 W at 2.13 Å, 2 U at 2.18–2.28 Å
Volume 186.4 Å³ per formula unit, formation energy -3691 kJ/mol

---

### LiVO2
Space group P6_3mc (No. 186), 8 atoms in the conventional cell
Cell: a = 2.881 Å, c = 9.894 Å
Li ×2 at 0.3333 0.6667 0.7602; neighbours 6 O at 2.07–2.20 Å
V ×2 at 0.3333 0.6667 0.5002; neighbours 6 O at 2.01 Å
O ×2 at 0.3333 0.6667 0.1140; neighbours 3 V at 2.01 Å, 3 Li at 2.20 Å
O ×2 at 0.0000 0.0000 0.8847; neighbours 3 V at 2.02 Å, 3 Li at 2.07 Å
Volume 35.6 Å³ per formula unit, formation energy -956 kJ/mol